Relaxed crystal structures (calculated, from a machine-learned potential, ±1.5 kcal/mol per atom)

Na7In3TaSi3P3O24
Space group P1 (No. 1), 123 atoms in the conventional cell
Cell: a = 8.993 Å, b = 8.998 Å, c = 21.950 Å, α = 89.59 °, β = 89.75 °, γ = 60.06 °
Na: neighbours 6 to 8 O at 2.24–3.04 Å
Ta: neighbours 6 O at 1.87–2.11 Å
In: neighbours 6 O at 2.03–2.43 Å
Si: neighbours 4 O at 1.59–1.72 Å
P: neighbours 4 O at 1.50–1.58 Å
O: neighbours 0 to 1 P at 1.50–1.58 Å, 0 to 1 In at 2.03–2.43 Å, 0 to 3 Na at 2.24–3.04 Å, 0 to 1 Si at 1.59–1.72 Å, 0 to 1 Ta at 1.87–2.11 Å
Volume 513.1 Å³ per formula unit, formation energy -2445 kcal/mol

K8Li13Fe4O16
Space group P1 (No. 1), 41 atoms in the conventional cell
Cell: a = 5.573 Å, b = 8.602 Å, c = 10.707 Å, α = 88.91 °, β = 83.42 °, γ = 88.04 °
K ×1 at 0.0925 0.0002 0.1553
K ×1 at 0.1183 0.2644 0.6037
K ×1 at 0.3901 0.4943 0.3498
K ×1 at 0.3717 0.7545 0.8461
K ×1 at 0.6283 0.2500 0.1308
K ×1 at 0.6036 0.4299 0.6945
K ×1 at 0.8587 0.0448 0.8234
K ×1 at 0.8659 0.7410 0.3348
Li ×1 at 0.0860 0.2499 0.3115
Li ×1 at 0.9012 0.5657 0.5281
Li ×1 at 0.3334 0.5284 0.0690
Li ×1 at 0.1994 0.0020 0.4348
Li ×1 at 0.0793 0.5220 0.8112
Li ×1 at 0.4343 0.7455 0.1842
Li ×1 at 0.3834 0.0449 0.7135
Li ×1 at 0.5654 0.9817 0.3006
Li ×1 at 0.4891 0.9831 0.0019
Li ×1 at 0.9424 0.4949 0.1576
Li ×1 at 0.6977 0.4941 0.9387
Li ×1 at 0.8124 0.9511 0.5558
Li ×1 at 0.9361 0.7439 0.6916
Fe ×1 at 0.6725 0.2032 0.4507
Fe ×1 at 0.8546 0.7336 0.0360
Fe ×1 at 0.1888 0.2876 0.9485
Fe ×1 at 0.3573 0.7609 0.5489
O ×1 at 0.1297 0.6927 0.1244
O ×1 at 0.1303 0.3097 0.1284
O ×1 at 0.1576 0.9283 0.6251
O ×1 at 0.1772 0.5835 0.6135
O ×1 at 0.3907 0.1803 0.3708
O ×1 at 0.3192 0.0844 0.8951
O ×1 at 0.3648 0.8066 0.3757
O ×1 at 0.6358 0.5608 0.1249
O ×1 at 0.3680 0.4630 0.9019
O ×1 at 0.6393 0.9193 0.1270
O ×1 at 0.6803 0.7406 0.5863
O ×1 at 0.6344 0.1408 0.6193
O ×1 at 0.8436 0.3936 0.4252
O ×1 at 0.8841 0.0461 0.3792
O ×1 at 0.8567 0.6992 0.8621
O ×1 at 0.9193 0.3348 0.8649
Volume 509.6 Å³ per formula unit, formation energy -1705 kcal/mol

Sr2CoCl2O2
Space group I4/mmm (No. 139), 14 atoms in the conventional cell
Cell: a = 4.044 Å, c = 14.965 Å
Sr ×4 at 0.0000 0.0000 0.3918
Co ×2 at 0.0000 0.0000 0.0000
Cl ×4 at 0.5000 0.5000 0.3194
O ×4 at 0.0000 0.5000 0.5000
Volume 122.4 Å³ per formula unit, formation energy -407 kcal/mol
Same arrangement of atoms: CuPb2Cl2O2, Ca2CuCl2O2, Sr2CuCl2O2

BaTi2Sb2O
Space group P4/mmm (No. 123), 6 atoms in the conventional cell
Cell: a = 4.085 Å, c = 8.098 Å
Ba ×1 at 0.5000 0.5000 0.0000
Ti ×2 at 0.0000 0.5000 0.5000
Sb ×2 at 0.0000 0.0000 0.7473
O ×1 at 0.5000 0.5000 0.5000
Volume 135.1 Å³ per formula unit, formation energy -215 kcal/mol

Ba2CaCuSn2F14
Space group P1 (No. 1), 40 atoms in the conventional cell
Cell: a = 5.643 Å, b = 7.460 Å, c = 15.524 Å, α = 99.89 °, β = 90.22 °, γ = 110.02 °
Ba ×1 at 0.0734 0.2252 0.6345
Ba ×1 at 0.2931 0.4389 0.1175
Ba ×1 at 0.9246 0.8177 0.3706
Ba ×1 at 0.7760 0.5832 0.8803
Ca ×1 at 0.4366 0.9289 0.7548
Ca ×1 at 0.5975 0.1499 0.2569
Cu ×1 at 0.5492 0.0317 0.9980
Cu ×1 at 0.5028 0.0277 0.4985
Sn ×1 at 0.1004 0.2048 0.8810
Sn ×1 at 0.2116 0.4073 0.3896
Sn ×1 at 0.9266 0.8222 0.1267
Sn ×1 at 0.7860 0.6130 0.6164
F ×1 at 0.9582 0.1242 0.3054
F ×1 at 0.8416 0.1080 0.4788
F ×1 at 0.0502 0.5349 0.5595
F ×1 at 0.5367 0.3523 0.5761
F ×1 at 0.5820 0.0087 0.6198
F ×1 at 0.6119 0.9002 0.8866
F ×1 at 0.4343 0.3199 0.9600
F ×1 at 0.9583 0.0863 0.1198
F ×1 at 0.3501 0.2097 0.7783
F ×1 at 0.3755 0.7116 0.3784
F ×1 at 0.8292 0.1683 0.7821
F ×1 at 0.2127 0.4799 0.8539
F ×1 at 0.4036 0.3819 0.2709
F ×1 at 0.2007 0.8939 0.2173
F ×1 at 0.4951 0.1549 0.1135
F ×1 at 0.6559 0.8128 0.2088
F ×1 at 0.1261 0.7801 0.0294
F ×1 at 0.0224 0.8659 0.6744
F ×1 at 0.9501 0.3541 0.9810
F ×1 at 0.6885 0.6933 0.5149
F ×1 at 0.6347 0.7109 0.0395
F ×1 at 0.5229 0.6567 0.6932
F ×1 at 0.9083 0.4520 0.3239
F ×1 at 0.1669 0.9508 0.5209
F ×1 at 0.4241 0.0900 0.3863
F ×1 at 0.1224 0.8985 0.8477
F ×1 at 0.8862 0.5098 0.7143
F ×1 at 0.8692 0.5575 0.1467
Volume 301.7 Å³ per formula unit, formation energy -1463 kcal/mol

Ba2CaMnFe2F14
Space group C2/c (No. 15), 80 atoms in the conventional cell
Cell: a = 13.633 Å, b = 5.357 Å, c = 14.913 Å, β = 91.44 °
Ba ×8 at 0.3077 0.9532 0.8784
Ca ×4 at 0.0000 0.9419 0.7500
Mn ×4 at 0.0000 0.0000 0.5000
Fe ×8 at 0.3805 0.9946 0.6237
F ×8 at 0.0104 0.5941 0.6567
F ×8 at 0.1274 0.7994 0.9512
F ×8 at 0.1615 0.7109 0.7781
F ×8 at 0.2474 0.9445 0.5878
F ×8 at 0.3735 0.7141 0.7019
F ×8 at 0.4153 0.8235 0.5159
F ×8 at 0.0567 0.9060 0.1226
Volume 272.2 Å³ per formula unit, formation energy -1578 kcal/mol

Th2Fe2Si2C
Space group C2/m (No. 12), 14 atoms in the conventional cell
Cell: a = 10.861 Å, b = 4.003 Å, c = 7.016 Å, β = 130.07 °
Th ×4 at 0.4399 0.0000 0.7018
Fe ×4 at 0.8024 0.0000 0.9159
Si ×4 at 0.3336 0.5000 0.2832
C ×2 at 0.5000 0.5000 0.0000
Volume 116.7 Å³ per formula unit, formation energy -106 kcal/mol

Mg16NdAl12
Space group I-43m (No. 217), 58 atoms in the conventional cell
Cell: a = 10.523 Å
Nd ×2 at 0.0000 0.0000 0.0000
Mg ×8 at 0.1805 0.8195 0.1805
Mg ×24 at 0.1419 0.8581 0.4620
Al ×24 at 0.4090 0.5910 0.2215
Volume 582.6 Å³ per formula unit, formation energy -59 kcal/mol
Same arrangement of atoms: Mg16TaAl12, Mg16ErAl12, Mg16UAl12, Mg16PmAl12

---

Relaxed crystal structure (±6 kJ/mol per atom)

EuTh3
Space group P6_3/mmc (No. 194), 8 atoms in the conventional cell
Cell: a = 7.224 Å, c = 5.931 Å
Eu ×2 at 0.6667 0.3333 0.2500; neighbours 12 Th at 3.61–3.65 Å
Th ×6 at 0.3279 0.1640 0.7500; neighbours 14 Th at 3.55–5.15 Å, 4 Eu at 3.61–3.65 Å
Volume 134.1 Å³ per formula unit, formation energy 63 kJ/mol